Mixtures of solids and their lowest-energy products at 0 K (calculated)

UF6 + ReF7: no products of lower energy found
ZrCl4 + 4 Cs → Zr + 4 CsCl   -188 ± 4 kcal/mol
Ag2Se + TiSe2: no products of lower energy found
Y2O3 + Pt: no products of lower energy found
Mn3N2 + AlN: no products of lower energy found
5 Sb2Se3 + 9 Np → 10 Sb + 3 Np3Se5   -806 ± 30 kcal/mol
3 PbBr2 + 2 Ce → 3 Pb + 2 CeBr3   -224 ± 5 kcal/mol
Na2Te + La → 2 Na + LaTe   -5 ± 4 kcal/mol